Crystal structures (calculated, from a machine-learned potential, ±5 kJ/mol per atom)

### Mg149Lu
Space group P-6m2 (No. 187), 150 atoms in the conventional cell
Cell: a = 15.910 Å, c = 15.558 Å
Lu ×1 at 0.6667 0.3333 0.5000; neighbours 12 Mg at 3.20 Å
Mg ×3 at 0.2666 0.5332 0.5000; neighbours 12 Mg at 3.17–3.19 Å
Mg ×3 at 0.0680 0.5340 0.5000; neighbours 12 Mg at 3.17–3.21 Å
Mg ×6 at 0.8675 0.5364 0.5000; neighbours 11 Mg at 3.15–3.27 Å, 1 Lu at 3.21 Å
Mg ×6 at 0.6668 0.7334 0.5000; neighbours 12 Mg at 3.15–3.18 Å
Mg ×3 at 0.8679 0.7357 0.5000; neighbours 12 Mg at 3.15–3.19 Å
Mg ×3 at 0.8669 0.9335 0.5000; neighbours 12 Mg at 3.15–3.19 Å
Mg ×6 at 0.5344 0.4656 0.6652; neighbours 12 Mg at 3.16–3.21 Å
Mg ×2 at 0.3333 0.6667 0.6665; neighbours 12 Mg at 3.18 Å
Mg ×12 at 0.3337 0.4663 0.6667; neighbours 12 Mg at 3.17–3.20 Å
Mg ×6 at 0.7332 0.8666 0.6671; neighbours 12 Mg at 3.16–3.19 Å
Mg ×6 at 0.9337 0.8674 0.6674; neighbours 12 Mg at 3.16–3.18 Å
Mg ×12 at 0.7341 0.6684 0.6674; neighbours 12 Mg at 3.16–3.20 Å
Mg ×6 at 0.7340 0.4679 0.6679; neighbours 11 Mg at 3.16–3.21 Å, 1 Lu at 3.20 Å
Mg ×6 at 0.2667 0.5334 0.8331; neighbours 12 Mg at 3.18 Å
Mg ×6 at 0.4668 0.5332 0.8333; neighbours 12 Mg at 3.18–3.21 Å
Mg ×12 at 0.6667 0.5336 0.8333; neighbours 12 Mg at 3.16–3.19 Å
Mg ×12 at 0.2665 0.3334 0.8337; neighbours 12 Mg at 3.17–3.18 Å
Mg ×6 at 0.8667 0.9333 0.8338; neighbours 12 Mg at 3.17 Å
Mg ×6 at 0.8669 0.7337 0.8340; neighbours 12 Mg at 3.17–3.18 Å
Mg ×2 at 0.6667 0.3333 0.8343; neighbours 12 Mg at 3.17–3.19 Å
Mg ×3 at 0.5333 0.4667 0.0000; neighbours 12 Mg at 3.18 Å
Mg ×3 at 0.7335 0.4669 0.0000; neighbours 12 Mg at 3.17–3.19 Å
Mg ×6 at 0.1336 0.4672 0.0000; neighbours 12 Mg at 3.17 Å
Mg ×1 at 0.3333 0.6667 0.0000; neighbours 12 Mg at 3.18 Å
Mg ×6 at 0.9335 0.6666 0.0000; neighbours 12 Mg at 3.17 Å
Mg ×3 at 0.7330 0.8665 0.0000; neighbours 12 Mg at 3.17 Å
Mg ×3 at 0.9334 0.8668 0.0000; neighbours 12 Mg at 3.17–3.19 Å
Volume 3410.7 Å³ per formula unit, formation energy 4 kJ/mol
Same arrangement of atoms: Mg149Te, Mg149Mo, Mg149Eu, Mg149Y

### MgLu3
Space group P6_3/mmc (No. 194), 8 atoms in the conventional cell
Cell: a = 6.835 Å, c = 5.478 Å
Lu ×6 at 0.3361 0.1680 0.7500; neighbours 4 Mg at 3.37–3.42 Å, 8 Lu at 3.39–3.45 Å
Mg ×2 at 0.3333 0.6667 0.7500; neighbours 12 Lu at 3.37–3.42 Å
Volume 110.8 Å³ per formula unit, formation energy 5 kJ/mol
Same arrangement of atoms: MgPb3, LiCu3, RuAg3, Yb3Sc

### Mg3Lu
Space group Pm-3m (No. 221), 4 atoms in the conventional cell
Cell: a = 4.590 Å
Lu ×1 at 0.5000 0.5000 0.5000; neighbours 12 Mg at 3.25 Å, 6 Lu at 4.59 Å
Mg ×3 at 0.0000 0.0000 0.5000; neighbours 4 Lu at 3.25 Å, 8 Mg at 3.25 Å
Volume 96.7 Å³ per formula unit, formation energy -12 kJ/mol
Same arrangement of atoms: LaNd3, URh3, ScRu3, CeEr3

### Mg3Lu
Space group Fm-3m (No. 225), 16 atoms in the conventional cell
Cell: a = 7.218 Å
Lu ×4 at 0.5000 0.0000 0.0000; neighbours 14 Mg at 3.13–3.61 Å
Mg ×4 at 0.0000 0.0000 0.0000; neighbours 8 Mg at 3.13 Å, 6 Lu at 3.61 Å
Mg ×8 at 0.2500 0.7500 0.7500; neighbours 4 Mg at 3.13 Å, 4 Lu at 3.13 Å
Volume 94.0 Å³ per formula unit, formation energy -12 kJ/mol
Same arrangement of atoms: Mg3Ce, CaZn3

### Mg3Lu
Space group P6_3/mmc (No. 194), 8 atoms in the conventional cell
Cell: a = 6.563 Å, c = 5.148 Å
Lu ×2 at 0.6667 0.3333 0.2500; neighbours 12 Mg at 3.21–3.28 Å, 6 Lu at 4.58 Å
Mg ×6 at 0.1645 0.3291 0.2500; neighbours 8 Mg at 3.18–3.32 Å, 4 Lu at 3.21–3.28 Å
Volume 96.0 Å³ per formula unit, formation energy -14 kJ/mol
Same arrangement of atoms: ScFe3, MoRu3, Mg3Ho, TaIr3

### Mg2LuMn3S8
Space group R-3m (No. 166), 42 atoms in the conventional cell
Cell: a = 7.337 Å, c = 18.196 Å
Lu ×3 at 0.6667 0.3333 0.8333; neighbours 6 S at 2.63 Å
Mg ×6 at 0.0000 0.0000 0.8766; neighbours 4 S at 2.43 Å
Mn ×9 at 0.5000 0.0000 0.0000; neighbours 6 S at 2.44–2.53 Å
S ×6 at 0.0000 0.0000 0.7428; neighbours 1 Mg at 2.43 Å, 3 Mn at 2.53 Å
S ×18 at 0.5097 0.0194 0.7389; neighbours 1 Mg at 2.43 Å, 2 Mn at 2.44 Å, 1 Lu at 2.63 Å
Volume 282.8 Å³ per formula unit, formation energy -1724 kJ/mol
Same arrangement of atoms: Mg2Mn3AlS8, Mg2AlTi3S8, Mg2CoTi3S8, Mg2Dy3MoS8